## Crystal structures (computed, ±3 kJ/mol per atom)

KCoO2
Space group Immm (No. 71), 16 atoms in the conventional cell
Cell: a = 3.189 Å, b = 5.957 Å, c = 12.164 Å
K ×4 at 0.0000 0.0000 0.8697
Co ×4 at 0.0000 0.0000 0.6049
O ×4 at 0.5000 0.2684 0.0000
O ×4 at 0.0000 0.5000 0.8169
Volume 57.8 Å³ per formula unit, formation energy -536 kJ/mol

K6Co2O7
Space group P2_1/c (No. 14), 30 atoms in the conventional cell
Cell: a = 6.530 Å, b = 9.040 Å, c = 10.989 Å, β = 124.05 °
K ×4 at 0.9213 0.7971 0.7882
K ×4 at 0.4350 0.3497 0.5682
K ×4 at 0.6937 0.4745 0.9389
Co ×4 at 0.8101 0.3564 0.3628
O ×2 at 0.0000 0.5000 0.5000
O ×4 at 0.4695 0.6650 0.6450
O ×4 at 0.0033 0.3025 0.9294
O ×4 at 0.7486 0.4070 0.1894
Volume 268.7 Å³ per formula unit, formation energy -2098 kJ/mol

KCoO2
Space group P-1 (No. 2), 8 atoms in the conventional cell
Cell: a = 3.179 Å, b = 6.374 Å, c = 6.834 Å, α = 107.09 °, β = 103.44 °, γ = 104.22 °
K ×2 at 0.4658 0.6540 0.2720
Co ×2 at 0.8457 0.8949 0.7941
O ×2 at 0.0927 0.2124 0.9763
O ×2 at 0.7696 0.1819 0.3610
Volume 60.6 Å³ per formula unit, formation energy -521 kJ/mol

KCoO2
Space group I-42d (No. 122), 16 atoms in the conventional cell
Cell: a = 5.701 Å, c = 7.289 Å
K ×4 at 0.0000 0.0000 0.5000
Co ×4 at 0.5000 0.5000 0.5000
O ×8 at 0.2500 0.6299 0.3750
Volume 59.2 Å³ per formula unit, formation energy -548 kJ/mol
Same arrangement of atoms: MgCN2

* * *

## Crystal structures (±0.03 eV per atom)

### KCoO3
Space group Pm-3m (No. 221), 5 atoms in the conventional cell
Cell: a = 3.820 Å
K ×1; neighbours 12 O at 2.70 Å
Co ×1; neighbours 6 O at 1.91 Å
O ×3; neighbours 2 Co at 1.91 Å, 4 K at 2.70 Å
Volume 55.7 Å³ per formula unit, formation energy -4.47 eV per formula unit

### KCoPO4
Space group P6_3 (No. 173), 168 atoms in the conventional cell
Cell: a = 18.127 Å, c = 8.459 Å
K ×6; neighbours 8 O at 2.64–3.38 Å
K ×6; neighbours 8 O at 2.60–3.29 Å
K ×6; neighbours 6 O at 2.66–2.99 Å
K ×2; neighbours 12 O at 2.77–3.54 Å
K ×2; neighbours 12 O at 2.77–3.45 Å
K ×2; neighbours 12 O at 2.77–3.29 Å
Co ×6; neighbours 4 O at 1.92–1.96 Å
Co ×6; neighbours 4 O at 1.95–1.97 Å
Co ×6; neighbours 4 O at 1.95 Å
Co ×6; neighbours 4 O at 1.95 Å
P ×6; neighbours 4 O at 1.53 Å
P ×6; neighbours 4 O at 1.53 Å
P ×6; neighbours 4 O at 1.52–1.54 Å
P ×6; neighbours 4 O at 1.54 Å
O ×6; neighbours 1 P at 1.54 Å, 1 Co at 1.97 Å, 2 K at 2.70–3.15 Å
O ×6; neighbours 1 P at 1.54 Å, 1 Co at 1.95 Å, 2 K at 2.66–3.29 Å
O ×6; neighbours 1 P at 1.54 Å, 1 Co at 1.95 Å, 2 K at 2.68–3.29 Å
O ×6; neighbours 1 P at 1.53 Å, 1 Co at 1.96 Å, 2 K at 2.77–2.94 Å
O ×6; neighbours 1 P at 1.54 Å, 1 Co at 1.96 Å, 3 K at 2.68–3.54 Å
O ×6; neighbours 1 P at 1.53 Å, 1 Co at 1.95 Å, 2 K at 2.71–2.92 Å
O ×6; neighbours 1 P at 1.55 Å, 1 Co at 1.96 Å, 2 K at 2.66–2.99 Å
O ×6; neighbours 1 P at 1.54 Å, 1 Co at 1.95 Å, 2 K at 2.77–3.04 Å
O ×6; neighbours 1 P at 1.54 Å, 1 Co at 1.97 Å, 2 K at 2.66–3.20 Å
O ×6; neighbours 1 P at 1.54 Å, 1 Co at 1.96 Å, 2 K at 2.60–3.06 Å
O ×6; neighbours 1 P at 1.52 Å, 1 Co at 1.92 Å, 1 K at 2.88 Å
O ×6; neighbours 1 P at 1.54 Å, 1 Co at 1.95 Å, 2 K at 2.76–3.13 Å
O ×6; neighbours 1 P at 1.54 Å, 1 Co at 1.96 Å, 3 K at 2.64–3.38 Å
O ×6; neighbours 1 P at 1.54 Å, 1 Co at 1.95 Å, 3 K at 2.68–3.45 Å
O ×6; neighbours 1 P at 1.54 Å, 1 Co at 1.96 Å, 2 K at 2.72–2.96 Å
O ×6; neighbours 1 P at 1.54 Å, 1 Co at 1.96 Å, 2 K at 2.77–3.04 Å
Volume 100.3 Å³ per formula unit, formation energy -16.00 eV per formula unit

### K4CoP6O25
Space group P1 (No. 1), 36 atoms in the conventional cell
Cell: a = 7.351 Å, b = 7.355 Å, c = 11.334 Å, α = 82.99 °, β = 78.78 °, γ = 72.19 °
K ×1; neighbours 7 O at 2.57–3.20 Å
K ×1; neighbours 8 O at 2.54–3.30 Å
K ×1; neighbours 8 O at 2.58–3.49 Å
K ×1; neighbours 7 O at 2.73–3.12 Å
Co ×1; neighbours 5 O at 1.67–2.06 Å
P ×1; neighbours 4 O at 1.47–1.67 Å
P ×1; neighbours 4 O at 1.47–1.66 Å
P ×1; neighbours 4 O at 1.52–1.56 Å
P ×1; neighbours 4 O at 1.46–1.59 Å
P ×1; neighbours 4 O at 1.46–1.67 Å
P ×1; neighbours 4 O at 1.46–1.66 Å
O ×1; neighbours 1 P at 1.52 Å, 1 Co at 2.06 Å, 1 K at 2.74 Å
O ×1; neighbours 1 P at 1.46 Å, 2 K at 2.71–2.74 Å
O ×1; neighbours 1 P at 1.47 Å, 2 K at 2.58–2.71 Å
O ×1; neighbours 1 P at 1.47 Å, 2 K at 2.62–2.67 Å
O ×1; neighbours 1 Co at 1.70 Å
O ×1; neighbours 1 O at 1.45 Å, 1 Co at 1.85 Å, 1 K at 2.90 Å
O ×1; neighbours 1 P at 1.52 Å, 1 Co at 1.97 Å, 1 K at 2.79 Å
O ×1; neighbours 1 O at 1.45 Å, 1 P at 1.59 Å, 1 K at 2.97 Å
O ×1; neighbours 1 P at 1.46 Å, 1 K at 2.57 Å
O ×1; neighbours 1 P at 1.46 Å, 1 K at 2.54 Å
O ×1; neighbours 1 O at 1.21 Å, 1 K at 3.15 Å
O ×1; neighbours 1 O at 1.21 Å
O ×1; neighbours 1 P at 1.47 Å, 3 K at 2.67–2.95 Å
O ×1; neighbours 1 P at 1.48 Å, 3 K at 2.69–2.89 Å
O ×1; neighbours 2 P at 1.56–1.66 Å
O ×1; neighbours 2 P at 1.56–1.67 Å
O ×1; neighbours 2 P at 1.56–1.67 Å, 1 K at 3.30 Å
O ×1; neighbours 2 P at 1.58–1.66 Å, 1 K at 3.20 Å
O ×1; neighbours 2 P at 1.61–1.63 Å, 2 K at 2.98–3.35 Å
O ×1; neighbours 2 P at 1.61–1.63 Å, 2 K at 3.12–3.49 Å
O ×1; neighbours 1 O at 1.21 Å
O ×1; neighbours 1 P at 1.47 Å, 2 K at 2.73–2.78 Å
O ×1; neighbours 1 P at 1.47 Å, 2 K at 2.73–2.79 Å
O ×1; neighbours 1 Co at 1.67 Å
O ×1; neighbours 1 O at 1.21 Å, 1 K at 2.91 Å
Volume 571.0 Å³ per formula unit, formation energy -65.57 eV per formula unit

### K2CoP4O12
Space group Cc (No. 9), 76 atoms in the conventional cell
Cell: a = 11.092 Å, b = 12.506 Å, c = 7.562 Å, β = 103.24 °
K ×4; neighbours 11 O at 2.77–3.53 Å
K ×4; neighbours 8 O at 2.59–3.12 Å
Co ×4; neighbours 6 O at 2.04–2.22 Å
P ×4; neighbours 4 O at 1.48–1.59 Å
P ×4; neighbours 4 O at 1.48–1.60 Å
P ×4; neighbours 4 O at 1.47–1.60 Å
P ×4; neighbours 4 O at 1.48–1.60 Å
O ×4; neighbours 1 P at 1.48 Å, 3 K at 2.65–3.25 Å
O ×4; neighbours 1 P at 1.49 Å, 1 Co at 2.10 Å, 2 K at 2.92–3.13 Å
O ×4; neighbours 2 P at 1.58 Å, 1 K at 3.16 Å
O ×4; neighbours 2 P at 1.60 Å, 1 K at 2.80 Å
O ×4; neighbours 1 P at 1.49 Å, 1 Co at 2.04 Å, 3 K at 2.89–3.53 Å
O ×4; neighbours 1 P at 1.47 Å, 2 K at 2.59–2.79 Å
O ×4; neighbours 2 P at 1.60 Å, 1 K at 3.01 Å
O ×4; neighbours 1 P at 1.49 Å, 1 Co at 2.22 Å, 2 K at 2.68–2.83 Å
O ×4; neighbours 1 P at 1.48 Å, 1 Co at 2.05 Å, 1 K at 3.12 Å
O ×4; neighbours 2 P at 1.59 Å
O ×4; neighbours 1 P at 1.49 Å, 1 Co at 2.17 Å, 2 K at 2.85–2.91 Å
O ×4; neighbours 1 P at 1.48 Å, 1 Co at 2.06 Å, 1 K at 3.44 Å
Volume 255.3 Å³ per formula unit, formation energy -46.21 eV per formula unit

### Rb2K4Co2O5
Space group P4_2/mnm (No. 136), 26 atoms in the conventional cell
Cell: a = 6.660 Å, c = 11.724 Å
K ×4; neighbours 4 O at 2.70 Å
K ×4; neighbours 5 O at 2.59–2.83 Å
Rb ×4; neighbours 5 O at 2.95–3.16 Å
Co ×4; neighbours 3 O at 1.81–1.93 Å
O ×2; neighbours 2 Co at 1.93 Å, 2 K at 2.59 Å, 2 Rb at 2.95 Å
O ×8; neighbours 1 Co at 1.81 Å, 4 K at 2.60–2.83 Å, 2 Rb at 3.16 Å
Volume 260.0 Å³ per formula unit, formation energy -17.93 eV per formula unit

### K2CoS2O14
Space group P2_1/c (No. 14), 38 atoms in the conventional cell
Cell: a = 6.458 Å, b = 12.135 Å, c = 8.038 Å, β = 109.90 °
K ×4; neighbours 9 O at 2.68–3.50 Å
Co ×2; neighbours 6 O at 1.78 Å
S ×4; neighbours 4 O at 1.44–1.51 Å
O ×4; neighbours 1 S at 1.44 Å, 2 K at 2.68–2.79 Å
O ×4; neighbours 1 S at 1.51 Å, 1 K at 3.02 Å
O ×4; neighbours 1 Co at 1.79 Å, 1 K at 2.95 Å
O ×4; neighbours 1 S at 1.45 Å, 2 K at 2.81–2.86 Å
O ×4; neighbours 1 S at 1.49 Å, 1 K at 2.74 Å
O ×4; neighbours 1 Co at 1.78 Å, 1 K at 2.98 Å
O ×4; neighbours 1 Co at 1.78 Å, 1 K at 3.50 Å
Volume 296.1 Å³ per formula unit, formation energy -11.64 eV per formula unit

### K2CoSe2O6
Space group R-3m (No. 166), 33 atoms in the conventional cell
Cell: a = 5.495 Å, c = 18.367 Å
K ×6; neighbours 9 O at 2.74–2.99 Å
Co ×3; neighbours 6 O at 2.14 Å
Se ×6; neighbours 3 O at 1.69 Å
O ×18; neighbours 1 Se at 1.69 Å, 1 Co at 2.14 Å, 3 K at 2.74–2.99 Å
Volume 160.1 Å³ per formula unit, formation energy -16.21 eV per formula unit

### K2Co2Se3O9
Space group P6_3mc (No. 186), 32 atoms in the conventional cell
Cell: a = 5.465 Å, c = 17.468 Å
K ×2; neighbours 9 O at 2.73–2.96 Å
K ×2; neighbours 9 O at 2.89 Å
Co ×2; neighbours 6 O at 2.07–2.18 Å
Co ×2; neighbours 6 O at 2.04–2.17 Å
Se ×2; neighbours 3 O at 1.70 Å
Se ×2; neighbours 3 O at 1.70 Å
Se ×2; neighbours 3 O at 1.69 Å
O ×6; neighbours 1 Se at 1.70 Å, 1 Co at 2.07 Å, 3 K at 2.89–2.96 Å
O ×6; neighbours 1 Se at 1.70 Å, 1 Co at 2.04 Å, 3 K at 2.73–2.89 Å
O ×6; neighbours 1 Se at 1.69 Å, 2 Co at 2.17 Å
Volume 225.9 Å³ per formula unit, formation energy -21.87 eV per formula unit